Crystal structures (computed, ±5 kJ/mol per atom)

### MnC4ClO4
Space group P2_1/c (No. 14), 80 atoms in the conventional cell
Cell: a = 9.245 Å, b = 11.257 Å, c = 12.450 Å, β = 109.32 °
Mn ×4; neighbours 4 C at 1.80–1.89 Å, 2 Cl at 2.39 Å
Mn ×4; neighbours 4 C at 1.81–1.89 Å, 2 Cl at 2.38 Å
C ×4; neighbours 1 O at 1.13 Å, 1 Mn at 1.89 Å
C ×4; neighbours 1 O at 1.14 Å, 1 Mn at 1.81 Å
C ×4; neighbours 1 O at 1.15 Å, 1 Mn at 1.80 Å
C ×4; neighbours 1 O at 1.13 Å, 1 Mn at 1.89 Å
C ×4; neighbours 1 O at 1.14 Å, 1 Mn at 1.87 Å
C ×4; neighbours 1 O at 1.15 Å, 1 Mn at 1.81 Å
C ×4; neighbours 1 O at 1.14 Å, 1 Mn at 1.81 Å
C ×4; neighbours 1 O at 1.13 Å, 1 Mn at 1.89 Å
Cl ×4; neighbours 2 Mn at 2.38 Å
Cl ×4; neighbours 2 Mn at 2.38 Å
O ×4; neighbours 1 C at 1.13 Å
O ×4; neighbours 1 C at 1.14 Å
O ×4; neighbours 1 C at 1.15 Å
O ×4; neighbours 1 C at 1.13 Å
O ×4; neighbours 1 C at 1.14 Å
O ×4; neighbours 1 C at 1.15 Å
O ×4; neighbours 1 C at 1.14 Å
O ×4; neighbours 1 C at 1.13 Å
Volume 152.8 Å³ per formula unit, formation energy -857 kJ/mol

### PtH12C6N6O8
Space group P2_1/c (No. 14), 66 atoms in the conventional cell
Cell: a = 3.443 Å, b = 14.570 Å, c = 12.182 Å, β = 97.36 °
H ×4; neighbours 1 N at 1.01 Å
H ×4; neighbours 1 N at 1.01 Å
H ×4; neighbours 1 N at 1.01 Å
H ×4; neighbours 1 N at 1.01 Å
H ×4; neighbours 1 N at 1.01 Å
H ×4; neighbours 1 N at 1.01 Å
Pt ×2; neighbours 4 O at 2.01 Å
C ×4; neighbours 2 O at 1.23–1.29 Å, 1 C at 1.54 Å
C ×4; neighbours 2 O at 1.22–1.29 Å, 1 C at 1.54 Å
C ×4; neighbours 3 N at 1.33 Å
N ×4; neighbours 2 H at 1.01 Å, 1 C at 1.33 Å
N ×4; neighbours 2 H at 1.01 Å, 1 C at 1.33 Å
N ×4; neighbours 2 H at 1.01 Å, 1 C at 1.33 Å
O ×4; neighbours 1 C at 1.22 Å
O ×4; neighbours 1 C at 1.29 Å, 1 Pt at 2.01 Å
O ×4; neighbours 1 C at 1.29 Å, 1 Pt at 2.01 Å
O ×4; neighbours 1 C at 1.23 Å
Volume 303.1 Å³ per formula unit, formation energy -2011 kJ/mol

### Ti5S8
Space group Pm (No. 6), 13 atoms in the conventional cell
Cell: a = 5.911 Å, b = 3.406 Å, c = 11.600 Å, β = 99.26 °
Ti ×1; neighbours 6 S at 2.39–2.53 Å
Ti ×1; neighbours 6 S at 2.40–2.51 Å
Ti ×1; neighbours 6 S at 2.41–2.48 Å
Ti ×1; neighbours 6 S at 2.40–2.47 Å
Ti ×1; neighbours 6 S at 2.36–2.51 Å
S ×1; neighbours 3 Ti at 2.40 Å
S ×1; neighbours 3 Ti at 2.40–2.45 Å
S ×1; neighbours 4 Ti at 2.36–2.48 Å
S ×1; neighbours 5 Ti at 2.40–2.48 Å
S ×1; neighbours 5 Ti at 2.51 Å
S ×1; neighbours 4 Ti at 2.45–2.49 Å
S ×1; neighbours 3 Ti at 2.39–2.40 Å
S ×1; neighbours 3 Ti at 2.40–2.42 Å
Volume 230.5 Å³ per formula unit, formation energy -1898 kJ/mol

### HfNi12Ga3
Space group P4/mmm (No. 123), 16 atoms in the conventional cell
Cell: a = 3.619 Å, c = 14.184 Å
Hf ×1; neighbours 12 Ni at 2.56–2.62 Å, 4 Hf at 3.62 Å, 2 Ga at 3.64 Å
Ga ×2; neighbours 12 Ni at 2.50–2.56 Å, 1 Hf at 3.64 Å
Ga ×1; neighbours 12 Ni at 2.51–2.56 Å
Ni ×1; neighbours 4 Hf at 2.56 Å, 8 Ni at 2.62 Å
Ni ×2; neighbours 8 Ni at 2.50 Å, 4 Ga at 2.56 Å
Ni ×1; neighbours 8 Ni at 2.51 Å, 4 Ga at 2.56 Å
Ni ×4; neighbours 8 Ni at 2.50–2.62 Å, 2 Ga at 2.51 Å, 2 Hf at 2.62 Å
Ni ×4; neighbours 4 Ga at 2.50 Å, 8 Ni at 2.51–2.56 Å
Volume 185.8 Å³ per formula unit, formation energy -585 kJ/mol
Same arrangement of atoms: HfNi12Al3

### SrMn2Si2O10
Space group P-1 (No. 2), 30 atoms in the conventional cell
Cell: a = 5.297 Å, b = 5.371 Å, c = 13.136 Å, α = 90.05 °, β = 90.37 °, γ = 114.24 °
Sr ×2; neighbours 10 O at 2.44–3.28 Å
Mn ×1; neighbours 6 O at 1.83–1.96 Å
Mn ×1; neighbours 6 O at 1.83–1.97 Å
Mn ×1; neighbours 6 O at 1.85–1.96 Å
Mn ×1; neighbours 6 O at 1.85–1.96 Å
Si ×2; neighbours 4 O at 1.60–1.66 Å
Si ×2; neighbours 4 O at 1.59–1.67 Å
O ×2; neighbours 1 Si at 1.60 Å, 1 Mn at 1.93 Å, 1 Sr at 2.48 Å
O ×2; neighbours 1 Si at 1.60 Å, 1 Mn at 1.90 Å, 1 Sr at 2.44 Å
O ×2; neighbours 1 Si at 1.60 Å, 1 Mn at 1.91 Å, 1 Sr at 2.51 Å
O ×2; neighbours 1 Si at 1.59 Å, 1 Mn at 1.89 Å, 1 Sr at 2.45 Å
O ×2; neighbours 1 Si at 1.66 Å, 2 Mn at 1.96 Å, 1 Sr at 2.96 Å
O ×2; neighbours 1 Si at 1.67 Å, 2 Mn at 1.96 Å, 1 Sr at 2.85 Å
O ×2; neighbours 2 Mn at 1.85 Å
O ×2; neighbours 2 Mn at 1.83 Å
O ×2; neighbours 2 Si at 1.64 Å, 2 Sr at 2.69–3.28 Å
O ×2; neighbours 2 Sr at 2.75–2.96 Å
Volume 170.4 Å³ per formula unit, formation energy -3252 kJ/mol

### ErPdZn
Space group P-62m (No. 189), 9 atoms in the conventional cell
Cell: a = 7.175 Å, c = 3.813 Å
Er ×3; neighbours 5 Pd at 2.89–2.91 Å, 6 Zn at 3.11–3.18 Å, 6 Er at 3.77–3.81 Å
Zn ×3; neighbours 4 Pd at 2.63–2.73 Å, 6 Er at 3.11–3.18 Å
Pd ×1; neighbours 6 Zn at 2.63 Å, 3 Er at 2.91 Å
Pd ×2; neighbours 3 Zn at 2.73 Å, 6 Er at 2.89 Å
Volume 56.7 Å³ per formula unit, formation energy -227 kJ/mol
Same arrangement of atoms: CePdHg, HoAgGe, HoPdZn